## Relaxed crystal structures (calculated, from a machine-learned potential, ±4 kJ/mol per atom)

### ThAsSe
Space group P4/nmm (No. 129), 6 atoms in the conventional cell
Cell: a = 4.091 Å, c = 8.475 Å
Th ×2; neighbours 5 Se at 3.03–3.09 Å, 4 As at 3.04 Å
As ×2; neighbours 4 Th at 3.04 Å
Se ×2; neighbours 5 Th at 3.03–3.09 Å
Volume 70.9 Å³ per formula unit, formation energy -478 kJ/mol

### Tl3AsSe3
Space group R3m (No. 160), 21 atoms in the conventional cell
Cell: a = 9.787 Å, c = 7.054 Å
Tl ×9; neighbours 5 Se at 3.12–3.45 Å
As ×3; neighbours 3 Se at 2.39 Å
Se ×9; neighbours 1 As at 2.39 Å, 5 Tl at 3.12–3.45 Å
Volume 195.0 Å³ per formula unit, formation energy -198 kJ/mol

### TmAsSe
Space group P2_1/m (No. 11), 6 atoms in the conventional cell
Cell: a = 3.875 Å, b = 3.843 Å, c = 8.520 Å, β = 90.69 °
Tm ×2; neighbours 5 Se at 2.84–2.95 Å, 4 As at 3.01–3.08 Å
As ×2; neighbours 2 As at 2.55 Å, 4 Tm at 3.01–3.08 Å
Se ×2; neighbours 5 Tm at 2.84–2.95 Å
Volume 63.4 Å³ per formula unit, formation energy -473 kJ/mol

### UAsSe
Space group P4/nmm (No. 129), 6 atoms in the conventional cell
Cell: a = 3.969 Å, c = 8.445 Å
U ×2; neighbours 5 Se at 2.93–3.04 Å, 4 As at 3.02 Å
As ×2; neighbours 4 As at 2.81 Å, 4 U at 3.02 Å
Se ×2; neighbours 5 U at 2.93–3.04 Å
Volume 66.5 Å³ per formula unit, formation energy -391 kJ/mol


## Relaxed crystal structures (±0.04 eV per atom)

U2AsSe
Space group I4_1/amd (No. 141), 16 atoms in the conventional cell, origin choice 2
Cell: a = 5.788 Å, c = 11.589 Å
U ×8 at 0.5000 0.7500 0.1266; neighbours 3 As at 2.88–2.89 Å, 3 Se at 2.89–2.92 Å
As ×4 at 0.5000 0.7500 0.3750; neighbours 6 U at 2.88–2.89 Å
Se ×4 at 0.0000 0.2500 0.3750; neighbours 6 U at 2.89–2.92 Å
Volume 97.0 Å³ per formula unit, formation energy -5.34 eV per formula unit
Same arrangement of atoms: LiTlO2, NdSmO2, CeSmO2, LiZrO2

---

U2AsSe
Space group P4/mmm (No. 123), 4 atoms in the conventional cell
Cell: a = 3.524 Å, c = 7.071 Å
U ×2 at 0.0000 0.0000 0.2423; neighbours 4 As at 3.02 Å, 4 Se at 3.09 Å
As ×1 at 0.5000 0.5000 0.0000; neighbours 8 U at 3.02 Å
Se ×1 at 0.5000 0.5000 0.5000; neighbours 8 U at 3.09 Å
Volume 87.8 Å³ per formula unit, formation energy -4.47 eV per formula unit

---

U3As2Se
Space group P-3m1 (No. 164), 6 atoms in the conventional cell
Cell: a = 4.981 Å, c = 6.097 Å
U ×1 at 0.0000 0.0000 0.0000; neighbours 2 Se at 3.05 Å, 6 As at 3.06 Å
U ×2 at 0.6667 0.3333 0.3286; neighbours 5 As at 3.03–3.05 Å, 3 Se at 3.06 Å
As ×2 at 0.6667 0.3333 0.8283; neighbours 8 U at 3.03–3.06 Å
Se ×1 at 0.0000 0.0000 0.5000; neighbours 8 U at 3.05 Å
Volume 131.0 Å³ per formula unit, formation energy -6.32 eV per formula unit

---

YAsSe
Space group Pnma (No. 62), 12 atoms in the conventional cell
Cell: a = 17.314 Å, b = 3.868 Å, c = 3.911 Å
Y ×4 at 0.3603 0.7500 0.2304; neighbours 5 Se at 2.87–2.99 Å, 4 As at 3.04–3.13 Å
As ×4 at 0.0018 0.2500 0.2122; neighbours 2 As at 2.55 Å, 4 Y at 3.04–3.13 Å
Se ×4 at 0.1876 0.7500 0.2325; neighbours 5 Y at 2.87–2.99 Å
Volume 65.5 Å³ per formula unit, formation energy -5.10 eV per formula unit